# Solid-state reactions, energies at 0 K (calculated, machine-learned potential)

3 B2O3 + Tl2O = 2 TlB3O5
Formation energies (kJ/mol): B2O3 -1295; Tl2O -163; TlB3O5 -2108.
ΔE = 2×(-2108) − 3×(-1295) − 1×(-163) = -168 ± 30 kJ/mol

5 Na2O + 2 MnO2 = Na10Mn2O9
Formation energies (kJ/mol): Na2O -414; MnO2 -530; Na10Mn2O9 -3357.
ΔE = 1×(-3357) − 5×(-414) − 2×(-530) = -227 ± 30 kJ/mol

2 BeO + Rb2O = Rb2Be2O3
Formation energies (kJ/mol): BeO -610.8; Rb2O -324.0; Rb2Be2O3 -1617.3.
ΔE = 1×(-1617.3) − 2×(-610.8) − 1×(-324.0) ≈ -72 ± 11 kJ/mol

TiO2 + SnO2 = TiSnO4
Formation energies (kJ/mol): TiO2 -949; SnO2 -578; TiSnO4 -1515.
ΔE = 1×(-1515) − 1×(-949) − 1×(-578) = 12 ± 10 kJ/mol

Na2Te + K2Te = 2 KNaTe
Formation energies (kJ/mol): Na2Te -321; K2Te -343; KNaTe -344.
ΔE = 2×(-344) − 1×(-321) − 1×(-343) = -24 ± 17 kJ/mol

3 MoO2 + 2 MgO = Mg2Mo3O8
Formation energies (kJ/mol): MoO2 -588.0; MgO -603.7; Mg2Mo3O8 -2952.5.
ΔE = 1×(-2952.5) − 3×(-588.0) − 2×(-603.7) ≈ 19 ± 20 kJ/mol

2 ZnS + Al2S3 = Zn2Al2S5
Formation energies (kJ/mol): ZnS -202; Al2S3 -638; Zn2Al2S5 -1048.
ΔE = 1×(-1048) − 2×(-202) − 1×(-638) = -6 ± 20 kJ/mol

3 Na2O + BaO = Na6BaO4
Formation energies (kJ/mol): Na2O -414.0; BaO -552.8; Na6BaO4 -1751.4.
ΔE = 1×(-1751.4) − 3×(-414.0) − 1×(-552.8) ≈ 43 ± 18 kJ/mol


# Lowest-energy products of mixtures of solids, 0 K

4 B2O3 + 8 Ta = 5 TaB + 3 TaBO4
Formation energies (kJ/mol): B2O3 -1294.8; Ta 0.0; TaB -170.9; TaBO4 -1727.7.
ΔE = 5×(-170.9) + 3×(-1727.7) − 4×(-1294.8) − 8×(0.0) ≈ -858 ± 50 kJ/mol

Ho2O3 + Nd2O3: no products of lower energy found

PuTe2 + Lu2Te3: no products of lower energy found


# B84O11 polymorphs (±7 meV/atom)

a) P1, 768.6 Å³ per formula unit, energy above the lowest 563 meV/atom; a = 7.798 Å, b = 8.595 Å, c = 12.462 Å, α = 91.0 °, β = 97.4 °, γ = 111.5 °
   B: 1 to 7 B at 1.60–2.01 Å, 0 to 2 O at 1.32–1.58 Å
   O: 2 to 3 B at 1.32–1.58 Å

b) P1, 693.4 Å³ per formula unit, energy above the lowest 0 meV/atom; a = 7.351 Å, b = 8.757 Å, c = 11.728 Å, α = 95.9 °, β = 91.2 °, γ = 112.3 °
   B: 5 to 6 B at 1.66–1.85 Å, 0 to 1 O at 1.45–1.48 Å
   O: 3 B at 1.45–1.48 Å


# B–O compounds (±0.03 eV per atom of the compound)

- B8O: O per B 0.12, formation energy per B -0.66 eV, formation energy per O -5.24 eV
- B6O: O per B 0.17, formation energy per B -0.91 eV, formation energy per O -5.45 eV
- B2O3: O per B 1.50, formation energy per B -6.71 eV, formation energy per O -4.47 eV

B6O + 4 O2 -> 3 B2O3: -34.81 ± 0.3 eV, or -4.35 per O


# G2B4O9 (C2/c), G = Sm, Eu, Gd and Tb (±3 kJ/mol per atom)

compound: Sm2B4O9, Eu2B4O9, Gd2B4O9, Tb2B4O9
a (Å): 25.420, 25.339, 25.243, 25.149
b (Å): 4.430, 4.420, 4.407, 4.393
c (Å): 24.864, 24.819, 24.785, 24.727
β (°): 99.8, 99.8, 99.8, 99.9
volume per formula unit (Å³): 138.0, 136.9, 135.8, 134.6
G–O distance (Å): 2.27, 2.25, 2.24, 2.22
formation energy (kJ/mol): -4618, -4446, -4623, -4636


# BO3 polymorphs (±3 kJ/mol)

1) P1, 43.0 Å³ per formula unit, energy above the lowest 0.0 kJ/mol; a = 5.658 Å, b = 5.723 Å, c = 6.058 Å, α = 96.8 °, β = 97.0 °, γ = 115.9 °
   B: 3 O at 1.37 Å
   O: 1 B at 1.37 Å, 1 O at 1.44 Å

2) P1, 54.1 Å³ per formula unit, energy above the lowest 74.7 kJ/mol; a = 6.870 Å, b = 6.988 Å, c = 7.804 Å, α = 99.7 °, β = 91.1 °, γ = 117.8 °
   B: 3 O at 1.34–1.42 Å
   O: 1 B at 1.34–1.42 Å, 0 to 1 O at 1.44–1.46 Å